Polymorphs of RbFeMo2O8 (computed, from a machine-learned potential, ±8 kJ/mol)

a) P-3m1, 205.4 Å³ per formula unit, energy above the lowest 1.3 kJ/mol; a = 5.684 Å, c = 7.339 Å
   Rb (0.000, 0.000, 0.500): 12 O at 2.96–3.29 Å
   Fe (0.000, 0.000, 0.000): 6 O at 1.98 Å
   Mo (0.333, 0.667, 0.236): 4 O at 1.72–1.78 Å
   O (0.838, 0.162, 0.839): 1 Mo at 1.78 Å, 1 Fe at 1.98 Å, 1 Rb at 2.96 Å
   O (0.333, 0.667, 0.470): 1 Mo at 1.72 Å, 3 Rb at 3.29 Å
b) P-3, 200.2 Å³ per formula unit, energy above the lowest 0.0 kJ/mol; a = 5.582 Å, c = 7.417 Å
   Rb (0.000, 0.000, 0.500): 12 O at 3.00–3.23 Å
   Fe (0.000, 0.000, 0.000): 6 O at 1.98 Å
   Mo (0.667, 0.333, 0.231): 4 O at 1.72–1.78 Å
   O (0.333, 0.667, 0.537): 1 Mo at 1.72 Å, 3 Rb at 3.23 Å
   O (0.102, 0.323, 0.842): 1 Mo at 1.78 Å, 1 Fe at 1.98 Å, 1 Rb at 3.00 Å

* * *

Polymorphs of RbFeS2 (±7 meV/atom)

a) C2/c, 104.3 Å³ per formula unit, energy above the lowest 0 meV/atom
   Rb: 8 S at 3.41–3.54 Å
   Fe: 4 S at 2.24 Å
   S: 2 Fe at 2.24 Å, 4 Rb at 3.41–3.54 Å
b) Immm, 104.1 Å³ per formula unit, energy above the lowest 10 meV/atom
   Rb: 10 S at 3.30–4.08 Å
   Fe: 4 S at 2.22–2.25 Å
   S: 2 Fe at 2.25 Å, 4 Rb at 3.30–3.42 Å
   S: 2 Fe at 2.22 Å, 6 Rb at 3.72–4.08 Å

* * *

Polymorphs of RbGdMo2O8 (±1.9 kcal/mol)

1) C2/c, 160.6 Å³ per formula unit, energy above the lowest 0.0 kcal/mol
   Rb: 12 O at 2.80–3.24 Å
   Gd: 8 O at 2.29–2.61 Å
   Mo: 6 O at 1.74–2.44 Å
   O: 2 Mo at 1.74–2.44 Å, 2 Rb at 2.80 Å
   O: 1 Mo at 1.83 Å, 2 Gd at 2.40–2.61 Å, 1 Rb at 3.17 Å
   O: 2 Mo at 1.95–2.09 Å, 1 Gd at 2.29 Å, 1 Rb at 3.11 Å
   O: 1 Mo at 1.77 Å, 1 Gd at 2.34 Å, 2 Rb at 3.01–3.24 Å
2) Pbcn, 193.0 Å³ per formula unit, energy above the lowest 1.3 kcal/mol
   Rb: 10 O at 2.80–3.69 Å
   Gd: 8 O at 2.31–2.52 Å
   Mo: 5 O at 1.72–2.73 Å
   O: 1 Mo at 1.72 Å, 3 Rb at 2.80–3.69 Å
   O: 1 Mo at 1.76 Å, 1 Gd at 2.33 Å, 1 Rb at 3.55 Å
   O: 1 Mo at 1.84 Å, 2 Gd at 2.42–2.52 Å
   O: 2 Mo at 1.79–2.73 Å, 1 Gd at 2.31 Å, 1 Rb at 2.96 Å